## MgCu2Cr2W4O16 polymorphs (calculated, from a machine-learned potential, ±4 kcal/mol)

a) P1, 287.3 Å³ per formula unit, energy above the lowest 0.0 kcal/mol
   Mg: 6 O at 1.99–2.23 Å
   Cr: 5 to 6 O at 1.99–2.46 Å
   Cu: 5 O at 2.01–2.37 Å
   W: 6 O at 1.74–2.29 Å
   O: 1 to 2 W at 1.74–2.29 Å, 0 to 1 Cr at 1.99–2.46 Å, 0 to 1 Cu at 2.01–2.37 Å, 0 to 1 Mg at 1.99–2.23 Å

b) P1, 289.0 Å³ per formula unit, energy above the lowest 4.0 kcal/mol
   Mg: 6 O at 1.99–2.13 Å
   Cr: 5 O at 2.00–2.41 Å
   Cu: 4 to 5 O at 2.02–2.43 Å
   W: 6 O at 1.76–2.37 Å
   O: 1 to 2 W at 1.76–2.37 Å, 0 to 1 Cr at 2.00–2.41 Å, 0 to 1 Mg at 1.99–2.13 Å, 0 to 1 Cu at 2.02–2.43 Å


## MgCu2Cr4S8 polymorphs (±2 kcal/mol)

A) I-4m2, 281.3 Å³ per formula unit, energy above the lowest 100.2 kcal/mol; a = 6.726 Å, c = 12.437 Å
   Mg (0.500, 0.500, 0.000): 4 S at 2.38 Å
   Cr (0.000, 0.257, 0.685): 5 S at 2.27–2.37 Å
   Cu (0.000, 0.000, 0.000): 4 S at 2.42 Å
   Cu (0.500, 0.000, 0.750): 4 S at 2.24 Å
   S (0.000, 0.736, 0.868): 3 Cr at 2.27–2.37 Å, 1 Cu at 2.42 Å
   S (0.774, 0.000, 0.647): 1 Cu at 2.24 Å, 2 Cr at 2.35 Å, 1 Mg at 2.38 Å

B) R-3m, 248.5 Å³ per formula unit, energy above the lowest 0.0 kcal/mol; a = 6.951 Å, c = 17.815 Å
   Mg (0.000, 0.000, 0.000): 6 S at 2.57 Å
   Cr (0.333, 0.667, 0.167): 6 S at 2.43 Å
   Cr (0.167, 0.333, 0.333): 6 S at 2.36–2.43 Å
   Cu (0.667, 0.333, 0.192): 4 S at 2.19–2.37 Å
   S (0.667, 0.333, 0.070): 1 Cu at 2.19 Å, 3 Cr at 2.36 Å
   S (0.176, 0.353, 0.081): 1 Cu at 2.37 Å, 3 Cr at 2.43 Å, 1 Mg at 2.57 Å


## MgCu2Fe2S4 polymorphs (±7 meV/atom)

1) C2, 165.7 Å³ per formula unit, relative energy 1 meV/atom; a = 7.758 Å, b = 10.835 Å, c = 5.442 Å, β = 133.6 °
   Mg: 4 S at 2.37–2.40 Å
   Fe: 4 S at 2.33–2.41 Å
   Cu: 4 S at 2.32–2.42 Å
   S: 2 Fe at 2.33–2.41 Å, 1 Mg at 2.37–2.40 Å, 2 Cu at 2.32–2.42 Å

2) P-42m, 165.3 Å³ per formula unit, relative energy 0 meV/atom; a = 5.451 Å, c = 5.565 Å
   Mg: 4 S at 2.39 Å
   Fe: 4 S at 2.36–2.38 Å
   Cu: 4 S at 2.38 Å
   S: 2 Fe at 2.36–2.38 Å, 2 Cu at 2.38 Å, 1 Mg at 2.39 Å

3) P1, 163.4 Å³ per formula unit, relative energy 0 meV/atom; a = 5.041 Å, b = 5.677 Å, c = 6.814 Å, α = 114.6 °, β = 110.6 °, γ = 90.3 °
   Mg: 5 S at 2.55–2.58 Å
   Fe: 4 S at 2.29–2.44 Å
   Cu: 3 S at 2.21–2.33 Å
   S: 0 to 2 Cu at 2.21–2.33 Å, 2 Fe at 2.29–2.44 Å, 1 to 2 Mg at 2.55–2.58 Å